## Crystal structures (calculated, from a machine-learned potential, ±0.05 eV/atom)

### Mn8Zn3Al27
Space group Cmcm (No. 63), 152 atoms in the conventional cell
Cell: a = 7.792 Å, b = 23.857 Å, c = 12.296 Å
Mn ×8 at 0.0000 0.6387 0.0517; neighbours 1 Zn at 2.44 Å, 11 Al at 2.47–2.95 Å
Mn ×4 at 0.5000 0.9580 0.2500; neighbours 12 Al at 2.47–2.91 Å
Mn ×8 at 0.5000 0.5863 0.5896; neighbours 10 Al at 2.59–3.30 Å, 2 Zn at 2.59–2.63 Å
Mn ×8 at 0.6646 0.7812 0.2500; neighbours 10 Al at 2.45–2.73 Å, 1 Mn at 2.56 Å
Mn ×4 at 0.5000 0.5814 0.2500; neighbours 7 Al at 2.40–2.49 Å, 2 Zn at 2.48 Å
Al ×8 at 0.5000 0.8603 0.1490; neighbours 4 Mn at 2.47–2.64 Å, 8 Al at 2.48–2.75 Å
Al ×16 at 0.7047 0.6097 0.1153; neighbours 3 Mn at 2.40–3.03 Å, 2 Zn at 2.65–2.90 Å, 5 Al at 2.72–2.93 Å
Al ×16 at 0.8235 0.7170 0.1315; neighbours 2 Mn at 2.45–2.52 Å, 8 Al at 2.70–3.01 Å, 1 Zn at 2.79 Å
Al ×8 at 0.0000 0.5394 0.1261; neighbours 2 Mn at 2.47–2.54 Å, 1 Zn at 2.75 Å, 8 Al at 2.76–2.89 Å
Al ×16 at 0.8101 0.8252 0.0672; neighbours 3 Mn at 2.59–2.95 Å, 8 Al at 2.68–2.97 Å
Al ×8 at 0.5000 0.7598 0.0625; neighbours 10 Al at 2.62–2.97 Å, 3 Mn at 2.69–2.80 Å
Al ×8 at 0.8017 0.8865 0.2500; neighbours 4 Mn at 2.59–2.91 Å, 7 Al at 2.68–2.83 Å
Al ×4 at 0.5000 0.6858 0.2500; neighbours 3 Mn at 2.49–2.61 Å, 10 Al at 2.90–3.01 Å
Al ×16 at 0.6820 0.9456 0.0649; neighbours 3 Mn at 2.61–2.85 Å, 7 Al at 2.69–2.84 Å
Al ×8 at 0.7064 0.5019 0.2500; neighbours 4 Mn at 2.49–3.30 Å, 2 Zn at 2.64 Å, 5 Al at 2.76–2.89 Å
Zn ×8 at 0.5000 0.5222 0.0844; neighbours 1 Zn at 2.33 Å, 3 Mn at 2.48–2.63 Å, 4 Al at 2.64 Å
Zn ×4 at 0.0000 0.6353 0.2500; neighbours 2 Mn at 2.44 Å, 10 Al at 2.75–2.90 Å
Volume 571.4 Å³ per formula unit, formation energy −0.142 eV/atom

---

### Te7O6F30
Space group R-3 (No. 148), 129 atoms in the conventional cell
Cell: a = 8.642 Å, c = 27.235 Å
Te ×18 at 0.6681 0.0153 0.4142; neighbours 5 F at 1.82 Å, 1 O at 1.89 Å
Te ×3 at 0.3333 0.6667 0.6667; neighbours 6 O at 1.90 Å
O ×18 at 0.4254 0.8756 0.6271; neighbours 2 Te at 1.89 Å
F ×18 at 0.8188 0.2495 0.6252; neighbours 1 Te at 1.82 Å
F ×18 at 0.4614 0.9174 0.4494; neighbours 1 Te at 1.82 Å
F ×18 at 0.9061 0.1533 0.5457; neighbours 1 Te at 1.82 Å
F ×18 at 0.2333 0.1239 0.3794; neighbours 1 Te at 1.83 Å
F ×18 at 0.7927 0.5583 0.4554; neighbours 1 Te at 1.82 Å
Volume 587.2 Å³ per formula unit, formation energy −1.889 eV/atom

---

### NiP2O7
Space group P-1 (No. 2), 40 atoms in the conventional cell
Cell: a = 6.046 Å, b = 9.220 Å, c = 10.214 Å, α = 66.18 °, β = 80.68 °, γ = 73.79 °
Ni ×2 at 0.8878 0.2394 0.2475; neighbours 6 O at 1.85–2.18 Å
Ni ×2 at 0.2032 0.1170 0.7757; neighbours 6 O at 1.84–1.91 Å
P ×2 at 0.6077 0.6194 0.1926; neighbours 4 O at 1.49–1.59 Å
P ×2 at 0.8003 0.2150 0.9691; neighbours 4 O at 1.50–1.60 Å
P ×2 at 0.4056 0.1415 0.2960; neighbours 4 O at 1.50–1.60 Å
P ×2 at 0.0858 0.1606 0.5359; neighbours 4 O at 1.49–1.57 Å
O ×2 at 0.6457 0.7881 0.1498; neighbours 1 P at 1.51 Å, 1 Ni at 1.84 Å
O ×2 at 0.5106 0.4466 0.6557; neighbours 1 P at 1.55 Å
O ×2 at 0.4387 0.6531 0.0737; neighbours 2 P at 1.59 Å
O ×2 at 0.5053 0.9770 0.2822; neighbours 1 P at 1.52 Å, 1 Ni at 1.85 Å
O ×2 at 0.1963 0.2456 0.2104; neighbours 1 P at 1.51 Å, 1 Ni at 1.85 Å
O ×2 at 0.6933 0.9135 0.5406; neighbours 2 P at 1.56–1.60 Å
O ×2 at 0.5723 0.2461 0.2689; neighbours 1 P at 1.50 Å, 1 Ni at 1.87 Å
O ×2 at 0.0870 0.7301 0.9439; neighbours 1 P at 1.50 Å, 1 Ni at 1.85 Å
O ×2 at 0.7589 0.0452 0.0427; neighbours 1 P at 1.51 Å, 1 Ni at 1.85 Å
O ×2 at 0.9414 0.9767 0.3132; neighbours 1 P at 1.57 Å, 2 Ni at 1.91–2.18 Å
O ×2 at 0.9221 0.2351 0.8215; neighbours 1 P at 1.53 Å, 1 Ni at 1.85 Å
O ×2 at 0.8110 0.4832 0.1959; neighbours 1 P at 1.49 Å, 1 Ni at 2.02 Å
O ×2 at 0.8869 0.2145 0.4439; neighbours 1 P at 1.49 Å, 1 Ni at 1.92 Å
O ×2 at 0.1491 0.2776 0.5887; neighbours 1 P at 1.54 Å, 1 Ni at 1.90 Å
Volume 124.8 Å³ per formula unit, formation energy −1.759 eV/atom